Relaxed crystal structures (computed, ±5 kJ/mol per atom)

### BaHP3NO9
Space group P2_1/c (No. 14), 60 atoms in the conventional cell
Cell: a = 5.791 Å, b = 13.811 Å, c = 11.236 Å, β = 95.13 °
Ba ×4 at 0.3173 0.4415 0.8410; neighbours 6 O at 2.62–2.78 Å
P ×4 at 0.2548 0.8491 0.8450; neighbours 4 O at 1.47–1.65 Å
P ×4 at 0.2664 0.6418 0.6031; neighbours 4 O at 1.46–1.61 Å
P ×4 at 0.1451 0.8260 0.4790; neighbours 4 O at 1.47–1.64 Å
H ×4 at 0.8018 0.5869 0.7157; neighbours 1 N at 1.03 Å
N ×4 at 0.3737 0.4245 0.2875; neighbours 1 H at 1.03 Å, 1 O at 1.38 Å
O ×4 at 0.5417 0.6495 0.6377; neighbours 1 N at 1.38 Å, 1 P at 1.61 Å
O ×4 at 0.2349 0.5983 0.4751; neighbours 2 P at 1.55–1.65 Å
O ×4 at 0.3490 0.8912 0.4797; neighbours 1 P at 1.49 Å, 2 Ba at 2.75–2.78 Å
O ×4 at 0.1355 0.7475 0.8696; neighbours 2 P at 1.59 Å
O ×4 at 0.1993 0.7502 0.5906; neighbours 2 P at 1.55–1.64 Å
O ×4 at 0.9137 0.8679 0.4865; neighbours 1 P at 1.47 Å, 1 Ba at 2.65 Å
O ×4 at 0.1466 0.5868 0.6897; neighbours 1 P at 1.46 Å, 1 Ba at 2.76 Å
O ×4 at 0.1000 0.9029 0.7574; neighbours 1 P at 1.47 Å, 1 Ba at 2.62 Å
O ×4 at 0.5022 0.8371 0.8269; neighbours 1 P at 1.47 Å, 1 Ba at 2.66 Å
Volume 223.8 Å³ per formula unit, formation energy -3027 kJ/mol

### Mg2CdHg
Space group Fm-3m (No. 225), 16 atoms in the conventional cell
Cell: a = 6.869 Å
Mg ×8 at 0.7500 0.2500 0.2500; neighbours 4 Hg at 2.97 Å, 4 Cd at 2.97 Å, 6 Mg at 3.43 Å
Cd ×4 at 0.5000 0.0000 0.0000; neighbours 8 Mg at 2.97 Å, 6 Hg at 3.43 Å
Hg ×4 at 0.5000 0.5000 0.0000; neighbours 8 Mg at 2.97 Å, 6 Cd at 3.43 Å
Volume 81.0 Å³ per formula unit, formation energy -69 kJ/mol
Same arrangement of atoms: TaMnRu2, FeRu2Ga, Y2RuCd, NbCr2Tc

### LiH6BO
Space group P2_1/c (No. 14), 36 atoms in the conventional cell
Cell: a = 5.990 Å, b = 6.142 Å, c = 9.828 Å, β = 115.63 °
Li ×4 at 0.9987 0.4327 0.6384; neighbours 2 H at 1.96 Å, 2 O at 1.99 Å, 2 B at 2.33–2.40 Å
B ×4 at 0.2127 0.3909 0.2333; neighbours 4 H at 1.22 Å, 2 Li at 2.33–2.40 Å
H ×4 at 0.2004 0.7077 0.1022; neighbours 1 O at 0.97 Å
H ×4 at 0.3750 0.8993 0.1226; neighbours 1 O at 0.97 Å
H ×4 at 0.3104 0.5285 0.3309; neighbours 1 B at 1.22 Å
H ×4 at 0.2534 0.4279 0.1245; neighbours 1 B at 1.22 Å
H ×4 at 0.9886 0.3914 0.1926; neighbours 1 B at 1.22 Å, 1 Li at 1.96 Å
H ×4 at 0.2972 0.2134 0.2857; neighbours 1 B at 1.22 Å, 1 Li at 1.96 Å
O ×4 at 0.2006 0.8617 0.0791; neighbours 2 H at 0.97 Å, 2 Li at 1.99 Å
Volume 81.5 Å³ per formula unit, formation energy -549 kJ/mol

Relaxed crystal structure (±0.03 eV per atom)

Eu3OsO7
Space group Cmcm (No. 63), 44 atoms in the conventional cell
Cell: a = 10.634 Å, b = 7.307 Å, c = 7.429 Å
Eu ×4 at 0.5000 0.5000 0.0000; neighbours 8 O at 2.33–2.66 Å
Eu ×8 at 0.2740 0.2024 0.7500; neighbours 7 O at 2.23–2.55 Å
Os ×4 at 0.5000 0.0000 0.0000; neighbours 6 O at 1.96 Å
O ×4 at 0.5000 0.0857 0.7500; neighbours 2 Os at 1.96 Å, 2 Eu at 2.55 Å
O ×8 at 0.8683 0.9753 0.7500; neighbours 4 Eu at 2.23–2.33 Å
O ×16 at 0.3729 0.1896 0.0378; neighbours 1 Os at 1.96 Å, 3 Eu at 2.36–2.66 Å
Volume 144.3 Å³ per formula unit, formation energy -30.24 eV per formula unit